Crystal structures (calculated, from a machine-learned potential, ±1.2 kcal/mol per atom)

Mg6CdFeO8
Space group P4/mmm (No. 123), 16 atoms in the conventional cell
Cell: a = 4.313 Å, c = 8.525 Å
Mg ×1 at 0.0000 0.0000 0.0000; neighbours 6 O at 2.14–2.16 Å
Mg ×1 at 0.0000 0.0000 0.5000; neighbours 6 O at 2.13–2.16 Å
Mg ×4 at 0.0000 0.5000 0.7557; neighbours 6 O at 2.08–2.18 Å
Cd ×1 at 0.5000 0.5000 0.5000; neighbours 6 O at 2.16–2.25 Å
Fe ×1 at 0.5000 0.5000 0.0000; neighbours 6 O at 2.01–2.16 Å
O ×2 at 0.5000 0.5000 0.7639; neighbours 1 Fe at 2.01 Å, 4 Mg at 2.16 Å, 1 Cd at 2.25 Å
O ×2 at 0.0000 0.0000 0.7494; neighbours 6 Mg at 2.13–2.16 Å
O ×2 at 0.0000 0.5000 0.0000; neighbours 4 Mg at 2.08–2.16 Å, 2 Fe at 2.16 Å
O ×2 at 0.0000 0.5000 0.5000; neighbours 2 Cd at 2.16 Å, 4 Mg at 2.16–2.18 Å
Volume 158.6 Å³ per formula unit, formation energy -964 kcal/mol

BaAl2H10C2O13
Space group P-1 (No. 2), 56 atoms in the conventional cell
Cell: a = 5.624 Å, b = 9.623 Å, c = 10.338 Å, α = 115.81 °, β = 95.33 °, γ = 92.50 °
Ba ×2 at 0.7843 0.8601 0.8210; neighbours 11 O at 2.74–3.61 Å
Al ×1 at 0.5000 0.0000 0.5000; neighbours 6 O at 1.86–1.91 Å
Al ×1 at 0.0000 0.0000 0.5000; neighbours 6 O at 1.87–1.91 Å
Al ×1 at 0.0000 0.5000 0.5000; neighbours 6 O at 1.84–1.97 Å
Al ×1 at 0.5000 0.5000 0.5000; neighbours 6 O at 1.85–1.91 Å
H ×2 at 0.2031 0.7882 0.3078; neighbours 1 O at 0.97 Å
H ×2 at 0.2514 0.7034 0.4639; neighbours 1 O at 0.97 Å
H ×2 at 0.7065 0.7909 0.3305; neighbours 1 O at 0.97 Å
H ×2 at 0.2396 0.2861 0.5046; neighbours 1 O at 0.98 Å
H ×2 at 0.1529 0.7503 0.9977; neighbours 1 O at 0.99 Å
H ×2 at 0.9404 0.7901 0.0925; neighbours 1 O at 0.97 Å
H ×2 at 0.9027 0.4777 0.7917; neighbours 1 O at 0.97 Å
H ×2 at 0.6563 0.4431 0.8246; neighbours 1 O at 0.96 Å
H ×2 at 0.5700 0.6730 0.0536; neighbours 1 O at 0.98 Å
H ×2 at 0.7639 0.5838 0.0896; neighbours 1 O at 0.97 Å
C ×2 at 0.2828 0.9534 0.7237; neighbours 3 O at 1.26–1.30 Å
C ×2 at 0.3093 0.5985 0.7745; neighbours 3 O at 1.26–1.29 Å
O ×2 at 0.0736 0.9609 0.6647; neighbours 1 C at 1.29 Å, 1 Al at 1.91 Å, 1 Ba at 2.81 Å
O ×2 at 0.4749 0.9662 0.6675; neighbours 1 C at 1.30 Å, 1 Al at 1.91 Å, 1 Ba at 2.76 Å
O ×2 at 0.3012 0.9330 0.8370; neighbours 1 C at 1.26 Å, 3 Ba at 2.84–3.31 Å
O ×2 at 0.0931 0.5745 0.7093; neighbours 1 C at 1.29 Å, 1 Al at 1.97 Å, 1 Ba at 3.15 Å
O ×2 at 0.4926 0.5773 0.7038; neighbours 1 C at 1.29 Å, 1 Al at 1.91 Å, 1 Ba at 2.82 Å
O ×2 at 0.3453 0.6411 0.9095; neighbours 1 C at 1.26 Å, 1 Ba at 3.61 Å
O ×2 at 0.2248 0.8642 0.4086; neighbours 1 H at 0.97 Å, 2 Al at 1.86 Å
O ×2 at 0.2562 0.6215 0.4940; neighbours 1 H at 0.97 Å, 2 Al at 1.84–1.85 Å
O ×2 at 0.7286 0.8527 0.4351; neighbours 1 H at 0.97 Å, 2 Al at 1.89 Å
O ×2 at 0.2329 0.3578 0.4604; neighbours 1 H at 0.98 Å, 2 Al at 1.88 Å, 1 Ba at 2.74 Å
O ×2 at 0.0436 0.8309 0.0441; neighbours 2 H at 0.97–0.99 Å, 2 Ba at 2.74–2.76 Å
O ×2 at 0.8206 0.4211 0.8357; neighbours 2 H at 0.96 Å
O ×2 at 0.6952 0.6822 0.1300; neighbours 2 H at 0.97 Å
Volume 249.6 Å³ per formula unit, formation energy -1198 kcal/mol

CaGa2S4
Space group Fddd (No. 70), 224 atoms in the conventional cell, origin choice 2
Cell: a = 12.092 Å, b = 19.980 Å, c = 20.000 Å
Ca ×8 at 0.3750 0.8750 0.3750; neighbours 8 S at 2.97–3.02 Å
Ca ×8 at 0.3750 0.3750 0.3750; neighbours 8 S at 2.96–3.03 Å
Ca ×16 at 0.3750 0.3750 0.6228; neighbours 8 S at 2.97–3.04 Å
Ga ×32 at 0.0862 0.3044 0.7498; neighbours 4 S at 2.24–2.29 Å
Ga ×32 at 0.6256 0.4884 0.2507; neighbours 4 S at 2.24–2.30 Å
S ×32 at 0.9841 0.9176 0.7488; neighbours 2 Ga at 2.24–2.30 Å, 2 Ca at 2.97 Å
S ×32 at 0.2507 0.3436 0.2513; neighbours 2 Ga at 2.24–2.29 Å, 2 Ca at 2.96 Å
S ×32 at 0.9986 0.9998 0.5863; neighbours 2 Ga at 2.29 Å, 2 Ca at 3.00–3.03 Å
S ×32 at 0.4986 0.0002 0.4143; neighbours 2 Ga at 2.29 Å, 2 Ca at 3.02–3.04 Å
Volume 151.0 Å³ per formula unit, formation energy -220 kcal/mol

Na5Al2Ta2Si3P3O24
Space group P1 (No. 1), 117 atoms in the conventional cell
Cell: a = 8.676 Å, b = 8.678 Å, c = 21.664 Å, α = 89.59 °, β = 89.61 °, γ = 60.13 °
Na: neighbours 6 to 8 O at 2.25–3.05 Å
Ta: neighbours 6 O at 1.86–2.09 Å
Al: neighbours 6 O at 1.79–2.14 Å
Si: neighbours 4 O at 1.56–1.68 Å
P: neighbours 4 O at 1.49–1.57 Å
O: neighbours 0 to 1 P at 1.49–1.57 Å, 0 to 1 Al at 1.79–2.14 Å, 0 to 3 Na at 2.25–3.05 Å, 0 to 1 Si at 1.56–1.68 Å, 0 to 1 Ta at 1.86–2.09 Å
Volume 471.5 Å³ per formula unit, formation energy -2588 kcal/mol

Sr2ZnUO6
Space group P2_1/c (No. 14), 20 atoms in the conventional cell
Cell: a = 5.778 Å, b = 5.815 Å, c = 9.977 Å, β = 125.16 °
Sr ×4 at 0.2591 0.0352 0.7515; neighbours 10 O at 2.52–3.30 Å
U ×2 at 0.0000 0.5000 0.5000; neighbours 6 O at 2.06 Å
Zn ×2 at 0.5000 0.0000 0.5000; neighbours 6 O at 2.11–2.13 Å
O ×4 at 0.8284 0.5192 0.2528; neighbours 1 U at 2.06 Å, 1 Zn at 2.11 Å, 4 Sr at 2.52–3.30 Å
O ×4 at 0.2497 0.7836 0.5412; neighbours 1 U at 2.07 Å, 1 Zn at 2.13 Å, 3 Sr at 2.53–2.90 Å
O ×4 at 0.3228 0.2911 0.5381; neighbours 1 U at 2.07 Å, 1 Zn at 2.12 Å, 3 Sr at 2.53–2.85 Å
Volume 137.0 Å³ per formula unit, formation energy -714 kcal/mol

Lu2CuGa3
Space group P3m1 (No. 156), 6 atoms in the conventional cell
Cell: a = 4.294 Å, c = 6.948 Å
Lu ×1 at 0.6667 0.3333 0.7324; neighbours 3 Cu at 2.83 Å, 9 Ga at 2.90–3.30 Å, 8 Lu at 3.28–4.29 Å
Lu ×1 at 0.6667 0.3333 0.2608; neighbours 9 Ga at 2.90–3.30 Å, 3 Cu at 3.13 Å, 8 Lu at 3.28–4.29 Å
Ga ×1 at 0.0000 0.0000 0.4774; neighbours 3 Cu at 2.51 Å, 6 Lu at 2.90–3.05 Å, 1 Ga at 3.00 Å
Ga ×1 at 0.0000 0.0000 0.0451; neighbours 4 Ga at 2.57–3.00 Å, 6 Lu at 2.90–3.30 Å
Ga ×1 at 0.3333 0.6667 0.9478; neighbours 3 Ga at 2.57 Å, 1 Cu at 2.86 Å, 6 Lu at 2.90–3.30 Å
Cu ×1 at 0.3333 0.6667 0.5365; neighbours 4 Ga at 2.51–2.86 Å, 6 Lu at 2.83–3.13 Å
Volume 110.9 Å³ per formula unit, formation energy -87 kcal/mol

WBr2O2
Space group Pmc2_1 (No. 26), 10 atoms in the conventional cell
Cell: a = 8.322 Å, b = 3.871 Å, c = 7.655 Å
W ×2 at 0.5000 0.9437 0.0107; neighbours 4 O at 1.75–2.14 Å, 2 Br at 2.44 Å
Br ×4 at 0.7891 0.0249 0.0498; neighbours 1 W at 2.44 Å
O ×2 at 0.5000 0.4940 0.0302; neighbours 2 W at 1.75–2.14 Å
O ×2 at 0.5000 0.0081 0.2823; neighbours 2 W at 1.76–2.09 Å
Volume 123.3 Å³ per formula unit, formation energy -166 kcal/mol

AlH3NCl3
Space group Pbca (No. 61), 64 atoms in the conventional cell
Cell: a = 9.753 Å, b = 9.943 Å, c = 11.336 Å
Al ×8 at 0.1717 0.1018 0.1700; neighbours 1 N at 1.93 Å, 3 Cl at 2.12 Å
H ×8 at 0.9681 0.2517 0.6359; neighbours 1 N at 1.02 Å
H ×8 at 0.0349 0.2923 0.5089; neighbours 1 N at 1.02 Å
H ×8 at 0.1031 0.1717 0.5873; neighbours 1 N at 1.02 Å
N ×8 at 0.0594 0.2649 0.5932; neighbours 3 H at 1.02 Å, 1 Al at 1.93 Å
Cl ×8 at 0.0480 0.5740 0.6714; neighbours 1 Al at 2.12 Å
Cl ×8 at 0.1509 0.9275 0.5656; neighbours 1 Al at 2.12 Å
Cl ×8 at 0.2207 0.1794 0.3387; neighbours 1 Al at 2.12 Å
Volume 137.4 Å³ per formula unit, formation energy -225 kcal/mol